LiCoSi2O6 polymorphs (computed, machine-learned potential, ±1.5 kcal/mol)

1) Cc, 125.1 Å³ per formula unit, energy above the lowest 8.8 kcal/mol; a = 7.195 Å, b = 7.195 Å, c = 10.243 Å, β = 109.3 °
   Li: 4 O at 1.94–2.07 Å
   Co: 4 O at 1.80–1.86 Å
   Si: 4 O at 1.60–1.65 Å
   O: 1 to 2 Si at 1.60–1.65 Å, 0 to 1 Co at 1.80–1.86 Å, 0 to 1 Li at 1.94–2.07 Å

2) P-1, 102.1 Å³ per formula unit, energy above the lowest 0.0 kcal/mol; a = 5.288 Å, b = 6.359 Å, c = 6.501 Å, α = 83.2 °, β = 74.9 °, γ = 75.6 °
   Li: 6 O at 2.00–2.46 Å
   Co: 6 O at 1.83–2.14 Å
   Si: 4 O at 1.59–1.63 Å
   O: 1 to 2 Si at 1.59–1.63 Å, 1 Li at 2.00–2.46 Å, 0 to 2 Co at 1.83–2.14 Å

* * *

LiCoSiO4 polymorphs (±5 kJ/mol)

A) Pna2_1, 79.6 Å³ per formula unit, energy above the lowest 39.0 kJ/mol
   Li: 4 O at 1.91–1.97 Å
   Co: 4 O at 1.85 Å
   Si: 4 O at 1.63 Å
   O: 1 Si at 1.63 Å, 1 Co at 1.86 Å, 1 Li at 1.94 Å
   O: 1 Si at 1.63 Å, 1 Co at 1.86 Å, 1 Li at 1.97 Å
   O: 1 Si at 1.63 Å, 1 Co at 1.86 Å, 1 Li at 1.96 Å
   O: 1 Si at 1.64 Å, 1 Co at 1.85 Å, 1 Li at 1.91 Å
B) Imma, 57.6 Å³ per formula unit, energy above the lowest 0.0 kJ/mol
   Li: 6 O at 1.97 Å
   Co: 6 O at 1.90–1.92 Å
   Si: 4 O at 1.61–1.69 Å
   O: 1 Si at 1.69 Å, 2 Co at 1.92 Å, 1 Li at 1.98 Å
   O: 1 Si at 1.61 Å, 1 Co at 1.90 Å, 2 Li at 1.97 Å
C) Pnma, 66.5 Å³ per formula unit, energy above the lowest 18.3 kJ/mol
   Li: 4 O at 1.98–2.04 Å
   Co: 6 O at 1.85–2.16 Å
   Si: 4 O at 1.62–1.65 Å
   O: 1 Si at 1.62 Å, 1 Co at 1.85 Å, 1 Li at 1.98 Å
   O: 1 Si at 1.63 Å, 1 Li at 2.03 Å, 2 Co at 2.16 Å
   O: 1 Si at 1.65 Å, 1 Li at 2.04 Å, 2 Co at 2.07 Å

* * *

LiCoSnO4 polymorphs (±1.1 kcal/mol)

A) Imma, 73.4 Å³ per formula unit, relative energy 0.0 kcal/mol; a = 5.745 Å, b = 6.170 Å, c = 8.285 Å
   Li (0.500, 0.250, 0.877): 4 O at 1.90–2.09 Å
   Co (0.250, 0.750, 0.750): 6 O at 1.94 Å
   Sn (0.000, 0.000, 0.000): 6 O at 2.04–2.06 Å
   O (0.500, 0.461, 0.255): 2 Co at 1.94 Å, 1 Sn at 2.04 Å, 1 Li at 2.09 Å
   O (0.763, 0.750, 0.984): 1 Li at 1.90 Å, 1 Co at 1.94 Å, 2 Sn at 2.06 Å
B) Imma, 73.4 Å³ per formula unit, relative energy 9.3 kcal/mol; a = 5.851 Å, b = 6.211 Å, c = 8.077 Å
   Li (0.500, 0.000, 0.500): 6 O at 2.05–2.18 Å
   Co (0.750, 0.250, 0.250): 6 O at 1.92 Å
   Sn (0.500, 0.500, 0.000): 6 O at 2.03–2.09 Å
   O (0.000, 0.548, 0.749): 2 Co at 1.93 Å, 1 Sn at 2.03 Å, 1 Li at 2.05 Å
   O (0.762, 0.250, 0.487): 1 Co at 1.92 Å, 2 Sn at 2.09 Å, 2 Li at 2.18 Å
C) P4_322, 75.5 Å³ per formula unit, relative energy 17.4 kcal/mol; a = 5.972 Å, c = 8.465 Å
   Li (0.500, 0.714, 0.000): 6 O at 2.00–2.23 Å
   Co (0.254, 0.746, 0.375): 4 O at 1.81–1.97 Å
   Sn (0.731, 0.000, 0.250): 6 O at 2.02–2.09 Å
   O (0.497, 0.756, 0.249): 1 Co at 1.81 Å, 2 Li at 2.00–2.12 Å, 1 Sn at 2.02 Å
   O (0.759, 0.983, 0.008): 1 Co at 1.97 Å, 2 Sn at 2.06–2.09 Å, 1 Li at 2.23 Å

* * *

LiCoTiO4 polymorphs (±7 meV/atom)

1) I2_12_12_1, 67.1 Å³ per formula unit, energy above the lowest 0 meV/atom; a = 5.728 Å, b = 5.862 Å, c = 7.990 Å
   Li (0.000, 0.750, 0.126): 4 O at 1.89–1.96 Å
   Ti (0.996, 0.000, 0.750): 6 O at 1.94–1.97 Å
   Co (0.750, 0.250, 0.000): 6 O at 1.92 Å
   O (0.726, 0.250, 0.242): 1 Li at 1.89 Å, 1 Co at 1.93 Å, 2 Ti at 1.95–1.97 Å
   O (0.500, 0.031, 0.008): 2 Co at 1.92 Å, 1 Ti at 1.94 Å, 1 Li at 1.96 Å
2) P4_322, 70.0 Å³ per formula unit, energy above the lowest 97 meV/atom; a = 5.880 Å, c = 8.103 Å
   Li (0.000, 0.228, 0.000): 6 O at 2.01–2.16 Å
   Ti (0.223, 0.500, 0.250): 6 O at 1.86–2.07 Å
   Co (0.744, 0.256, 0.375): 4 O at 1.84–1.89 Å
   O (0.012, 0.265, 0.257): 1 Co at 1.84 Å, 1 Ti at 1.86 Å, 2 Li at 2.01–2.10 Å
   O (0.264, 0.483, 0.011): 1 Co at 1.89 Å, 2 Ti at 1.96–2.07 Å, 1 Li at 2.16 Å
3) Imma, 67.1 Å³ per formula unit, energy above the lowest 0 meV/atom; a = 5.727 Å, b = 5.862 Å, c = 7.990 Å
   Li (0.500, 0.250, 0.124): 4 O at 1.89–1.96 Å
   Ti (0.000, 0.500, 0.000): 6 O at 1.94 Å
   Co (0.750, 0.250, 0.750): 6 O at 1.93 Å
   O (0.226, 0.750, 0.008): 1 Li at 1.89 Å, 1 Co at 1.93 Å, 2 Ti at 1.96 Å
   O (0.500, 0.469, 0.742): 2 Co at 1.93 Å, 1 Ti at 1.94 Å, 1 Li at 1.96 Å

* * *

LiCr2O4 polymorphs

A) Cc, 66.1 Å³ per formula unit, energy above the lowest 15 meV/atom; a = 5.724 Å, b = 9.933 Å, c = 9.304 Å, β = 90.6 °
   Li: 4 O at 1.72–1.95 Å
   Cr: 6 O at 1.87–2.06 Å
   O: 3 Cr at 1.87–2.06 Å, 1 Li at 1.72–1.95 Å
B) P4_322, 68.0 Å³ per formula unit, energy above the lowest 0 meV/atom; a = 5.717 Å, c = 8.322 Å
   Li: 4 O at 1.94 Å
   Cr: 6 O at 1.89–1.98 Å
   O: 3 Cr at 1.89–1.98 Å, 1 Li at 1.94 Å
C) P-1, 61.2 Å³ per formula unit, energy above the lowest 121 meV/atom; a = 2.849 Å, b = 4.630 Å, c = 4.642 Å, α = 90.4 °, β = 90.7 °, γ = 90.6 °
   Li: 6 O at 1.83–2.05 Å
   Cr: 6 O at 1.88–2.01 Å
   O: 3 Cr at 1.88–2.01 Å, 1 to 2 Li at 1.83–2.05 Å
D) P2/m, 68.9 Å³ per formula unit, energy above the lowest 65 meV/atom; a = 5.029 Å, b = 2.848 Å, c = 5.154 Å, β = 111.1 °
   Li: 6 O at 2.09–2.23 Å
   Cr: 6 O at 1.91–1.99 Å
   O: 3 Cr at 1.91–1.99 Å, 1 to 2 Li at 2.09–2.23 Å
E) Cm, 68.6 Å³ per formula unit, energy above the lowest 62 meV/atom; a = 9.800 Å, b = 2.888 Å, c = 4.967 Å, β = 102.7 °
   Li: 6 O at 2.03–2.17 Å
   Cr: 6 O at 1.88–1.99 Å
   O: 3 Cr at 1.88–1.99 Å, 1 to 2 Li at 2.03–2.17 Å
F) Pnma, 64.4 Å³ per formula unit, energy above the lowest 22 meV/atom; a = 8.864 Å, b = 2.869 Å, c = 10.131 Å
   Li: 5 O at 2.09–2.49 Å
   Cr: 6 O at 1.82–1.99 Å
   O: 3 Cr at 1.82–1.99 Å, 0 to 2 Li at 2.09–2.49 Å
G) P2/c, 68.0 Å³ per formula unit, energy above the lowest 0 meV/atom; a = 5.717 Å, b = 5.719 Å, c = 10.057 Å, β = 124.2 °
   Li: 4 O at 1.93–1.95 Å
   Cr: 6 O at 1.89–1.98 Å
   O: 3 Cr at 1.89–1.98 Å, 1 Li at 1.93–1.95 Å
H) Imma, 66.9 Å³ per formula unit, energy above the lowest 80 meV/atom; a = 5.718 Å, b = 5.819 Å, c = 8.037 Å
   Li: 6 O at 2.01–2.06 Å
   Cr: 4 to 6 O at 1.75–1.98 Å
   O: 2 to 3 Cr at 1.75–1.98 Å, 1 to 2 Li at 2.01–2.06 Å

* * *

LiCr2P3O12 polymorphs

1) C2/c, 199.4 Å³ per formula unit, energy above the lowest 70 meV/atom; a = 11.554 Å, b = 12.167 Å, c = 6.136 Å, β = 112.4 °
   Li: 6 O at 1.95–2.32 Å
   Cr: 6 O at 1.75–2.06 Å
   P: 4 O at 1.47–1.58 Å
   O: 1 P at 1.47–1.58 Å, 0 to 2 Cr at 1.75–2.06 Å, 0 to 2 Li at 1.95–2.32 Å

2) C2, 204.9 Å³ per formula unit, energy above the lowest 0 meV/atom; a = 14.341 Å, b = 8.330 Å, c = 8.351 Å, β = 124.7 °
   Li: 6 O at 2.09–2.29 Å
   Cr: 6 O at 1.83–1.94 Å
   P: 4 O at 1.51–1.54 Å
   O: 1 P at 1.51–1.54 Å, 1 Cr at 1.83–1.94 Å, 0 to 1 Li at 2.09–2.29 Å

3) C2/c, 196.5 Å³ per formula unit, energy above the lowest 52 meV/atom; a = 17.631 Å, b = 5.897 Å, c = 7.941 Å, β = 107.8 °
   Li: 4 O at 2.20–2.41 Å
   Cr: 6 O at 1.79–1.96 Å
   P: 4 O at 1.51–1.55 Å
   O: 1 P at 1.51–1.55 Å, 1 Cr at 1.79–1.96 Å, 0 to 1 Li at 2.20–2.41 Å

4) P-1, 205.7 Å³ per formula unit, energy above the lowest 7 meV/atom; a = 8.138 Å, b = 8.214 Å, c = 8.473 Å, α = 90.6 °, β = 118.3 °, γ = 119.5 °
   Li: 5 O at 1.91–2.22 Å
   Cr: 6 O at 1.81–1.97 Å
   P: 4 O at 1.49–1.55 Å
   O: 1 P at 1.49–1.55 Å, 1 Cr at 1.81–1.97 Å, 0 to 1 Li at 1.91–2.22 Å

5) Pbcm, 214.9 Å³ per formula unit, energy above the lowest 16 meV/atom; a = 8.459 Å, b = 8.607 Å, c = 11.809 Å
   Li: 5 O at 2.21–2.41 Å
   Cr: 6 O at 1.75–1.94 Å
   P: 4 O at 1.50–1.61 Å
   O: 0 to 2 P at 1.50–1.61 Å, 0 to 2 Cr at 1.75–1.94 Å, 0 to 1 Li at 2.21–2.41 Å

6) I4_1/acd, 184.2 Å³ per formula unit, energy above the lowest 52 meV/atom; a = 11.337 Å, c = 11.469 Å
   Li: 8 O at 2.24–2.36 Å
   Cr: 6 O at 1.87–1.91 Å
   P: 4 O at 1.53 Å
   O: 1 P at 1.53 Å, 1 Cr at 1.87–1.91 Å, 0 to 1 Li at 2.24–2.36 Å

7) C2/c, 204.8 Å³ per formula unit, energy above the lowest 0 meV/atom; a = 14.403 Å, b = 8.405 Å, c = 8.235 Å, β = 124.8 °
   Li: 6 O at 2.12–2.22 Å
   Cr: 6 O at 1.82–1.94 Å
   P: 4 O at 1.51–1.54 Å
   O: 1 P at 1.51–1.54 Å, 1 Cr at 1.82–1.94 Å, 0 to 1 Li at 2.12–2.22 Å

8) P2_1/c, 198.3 Å³ per formula unit, energy above the lowest 3 meV/atom; a = 8.149 Å, b = 8.441 Å, c = 14.046 Å, β = 124.8 °
   Li: 5 O at 1.92–2.38 Å
   Cr: 6 O at 1.79–1.96 Å
   P: 4 O at 1.50–1.55 Å
   O: 1 P at 1.50–1.55 Å, 1 Cr at 1.79–1.96 Å, 0 to 1 Li at 1.92–2.38 Å